Crystal structures (calculated, ±0.05 eV per atom)

### K5Bi4
Space group Cm (No. 8), 18 atoms in the conventional cell
Cell: a = 12.387 Å, b = 5.495 Å, c = 11.573 Å, β = 111.68 °
K ×2 at 0.2531 0.0000 0.6682; neighbours 6 Bi at 3.70–3.77 Å, 9 K at 4.04–4.78 Å
K ×2 at 0.7441 0.0000 0.3344; neighbours 6 Bi at 3.69–3.77 Å, 9 K at 4.04–4.78 Å
K ×2 at 0.0931 0.5000 0.8897; neighbours 7 Bi at 3.60–3.78 Å, 8 K at 4.04–4.78 Å
K ×2 at 0.9047 0.5000 0.1127; neighbours 7 Bi at 3.60–3.78 Å, 8 K at 4.04–4.78 Å
K ×2 at 0.9975 0.5000 0.5005; neighbours 4 Bi at 3.52 Å, 8 K at 4.08–4.21 Å
Bi ×2 at 0.9529 0.0000 0.6683; neighbours 1 Bi at 3.00 Å, 8 K at 3.52–3.77 Å
Bi ×2 at 0.0449 0.0000 0.3345; neighbours 1 Bi at 3.00 Å, 8 K at 3.52–3.77 Å
Bi ×2 at 0.3846 0.5000 0.8913; neighbours 2 Bi at 3.00–3.03 Å, 7 K at 3.60–3.78 Å
Bi ×2 at 0.6133 0.5000 0.1114; neighbours 2 Bi at 3.00–3.03 Å, 7 K at 3.60–3.78 Å
Volume 366.0 Å³ per formula unit, formation energy -4.07 eV per formula unit

---

### HoTiFe11C
Space group Imm2 (No. 44), 28 atoms in the conventional cell
Cell: a = 4.823 Å, b = 8.567 Å, c = 8.505 Å
Ho ×2 at 0.5000 0.0000 0.5069; neighbours 2 C at 2.41 Å, 19 Fe at 2.97–3.30 Å, 1 Ti at 3.17 Å
Ti ×2 at 0.5000 0.0000 0.1345; neighbours 13 Fe at 2.37–2.93 Å, 1 Ho at 3.17 Å
Fe ×2 at 0.0000 0.0000 0.7255; neighbours 1 C at 1.90 Å, 10 Fe at 2.45–2.70 Å, 2 Ho at 3.04 Å
Fe ×2 at 0.0000 0.0000 0.2773; neighbours 1 C at 1.91 Å, 8 Fe at 2.48–2.66 Å, 2 Ti at 2.70 Å, 2 Ho at 3.10 Å
Fe ×4 at 0.5000 0.2795 0.9979; neighbours 1 C at 1.89 Å, 9 Fe at 2.44–2.70 Å, 1 Ti at 2.66 Å, 2 Ho at 3.06 Å
Fe ×8 at 0.7489 0.2480 0.7508; neighbours 9 Fe at 2.40–2.63 Å, 1 Ti at 2.67 Å, 2 Ho at 3.20–3.30 Å
Fe ×2 at 0.5000 0.0000 0.8559; neighbours 1 Ti at 2.37 Å, 12 Fe at 2.60–2.96 Å, 1 Ho at 2.97 Å
Fe ×4 at 0.0000 0.8584 0.9997; neighbours 11 Fe at 2.43–2.96 Å, 2 Ti at 2.93 Å, 1 Ho at 3.07 Å
C ×2 at 0.0000 0.0000 0.5016; neighbours 4 Fe at 1.89–1.91 Å, 2 Ho at 2.41 Å
Volume 175.7 Å³ per formula unit, formation energy -0.92 eV per formula unit

---

### Cr2OF2
Space group Fddd (No. 70), 40 atoms in the conventional cell, origin choice 2
Cell: a = 6.093 Å, b = 10.069 Å, c = 10.791 Å
Cr ×16 at 0.2500 0.7500 0.5000; neighbours 2 F at 1.98 Å, 2 O at 2.00 Å
O ×8 at 0.1250 0.6250 0.6250; neighbours 4 Cr at 2.00 Å
F ×16 at 0.3750 0.8750 0.6230; neighbours 2 Cr at 1.98 Å
Volume 82.8 Å³ per formula unit, formation energy -11.13 eV per formula unit

---

### Li4Mn3O7
Space group C2/m (No. 12), 56 atoms in the conventional cell
Cell: a = 13.252 Å, b = 2.813 Å, c = 14.428 Å, β = 114.81 °
Li ×4 at 0.7867 0.5000 0.9313; neighbours 6 O at 2.07–2.39 Å
Li ×4 at 0.1349 0.0000 0.2101; neighbours 6 O at 1.96–2.40 Å
Li ×4 at 0.4268 0.0000 0.6434; neighbours 6 O at 2.10–2.13 Å
Li ×2 at 0.5000 0.5000 0.5000; neighbours 6 O at 2.11 Å
Li ×2 at 0.5000 0.5000 0.0000; neighbours 6 O at 2.02–2.15 Å
Mn ×4 at 0.5620 0.0000 0.8632; neighbours 6 O at 1.77–2.17 Å, 2 Mn at 2.81 Å
Mn ×4 at 0.3603 0.5000 0.2814; neighbours 6 O at 1.93–2.25 Å, 2 Mn at 2.81 Å
Mn ×4 at 0.2870 0.0000 0.4275; neighbours 6 O at 1.92–2.24 Å, 2 Mn at 2.81 Å
O ×4 at 0.6358 0.5000 0.9554; neighbours 2 Mn at 1.90 Å, 4 Li at 2.07–2.17 Å
O ×4 at 0.0576 0.5000 0.1110; neighbours 1 Mn at 1.77 Å, 5 Li at 1.96–2.39 Å
O ×4 at 0.4969 0.5000 0.2370; neighbours 3 Mn at 1.93–2.16 Å, 3 Li at 2.02–2.12 Å
O ×4 at 0.6993 0.0000 0.8185; neighbours 3 Mn at 1.93–2.17 Å, 3 Li at 2.09–2.40 Å
O ×4 at 0.7798 0.5000 0.6695; neighbours 3 Mn at 1.92–2.25 Å, 3 Li at 2.13–2.15 Å
O ×4 at 0.4257 0.0000 0.3799; neighbours 3 Mn at 1.93–2.22 Å, 3 Li at 2.12 Å
O ×4 at 0.3542 0.5000 0.5255; neighbours 3 Mn at 1.93–2.24 Å, 3 Li at 2.10 Å
Volume 122.0 Å³ per formula unit, formation energy -30.36 eV per formula unit

---

### CuGaW2O8
Space group C2/c (No. 15), 48 atoms in the conventional cell
Cell: a = 9.220 Å, b = 11.368 Å, c = 4.905 Å, β = 90.50 °
Ga ×4 at 0.5000 0.3342 0.7500; neighbours 6 O at 1.93–2.05 Å
Cu ×4 at 0.5000 0.8445 0.7500; neighbours 6 O at 2.07–2.30 Å
W ×8 at 0.7503 0.0911 0.7444; neighbours 6 O at 1.79–2.19 Å
O ×8 at 0.6167 0.3193 0.0836; neighbours 1 W at 1.80 Å, 1 Ga at 1.96 Å, 1 Cu at 2.30 Å
O ×8 at 0.1352 0.9401 0.5798; neighbours 1 Ga at 1.93 Å, 2 W at 1.95–2.19 Å
O ×8 at 0.6238 0.1968 0.6149; neighbours 1 W at 1.79 Å, 1 Ga at 2.05 Å, 1 Cu at 2.17 Å
O ×8 at 0.3549 0.9534 0.9480; neighbours 2 W at 1.87–2.07 Å, 1 Cu at 2.07 Å
Volume 128.5 Å³ per formula unit, formation energy -24.19 eV per formula unit

---

### AgCrTiS4
Space group P2_1/m (No. 11), 14 atoms in the conventional cell
Cell: a = 5.902 Å, b = 3.439 Å, c = 12.650 Å, β = 90.16 °
Ti ×2 at 0.2546 0.7500 0.5016; neighbours 6 S at 2.42–2.46 Å
Cr ×2 at 0.2313 0.7500 0.9947; neighbours 6 S at 2.35–2.42 Å
Ag ×2 at 0.7335 0.2500 0.7587; neighbours 6 S at 2.63–2.77 Å
S ×2 at 0.0841 0.2500 0.8876; neighbours 3 Cr at 2.35–2.39 Å, 1 Ag at 2.63 Å
S ×2 at 0.4136 0.2500 0.6139; neighbours 3 Ti at 2.42–2.45 Å, 1 Ag at 2.63 Å
S ×2 at 0.5834 0.7500 0.9016; neighbours 3 Cr at 2.39–2.42 Å, 2 Ag at 2.65 Å
S ×2 at 0.9190 0.7500 0.6112; neighbours 3 Ti at 2.42–2.46 Å, 2 Ag at 2.77 Å
Volume 128.4 Å³ per formula unit, formation energy -6.52 eV per formula unit

---

### Sc2Ti2O7
Space group P2_1 (No. 4), 44 atoms in the conventional cell
Cell: a = 7.247 Å, b = 5.042 Å, c = 12.750 Å, β = 98.25 °
Sc ×2 at 0.1351 0.2407 0.6066; neighbours 8 O at 2.15–2.62 Å
Sc ×2 at 0.2126 0.7636 0.8621; neighbours 8 O at 2.05–2.44 Å
Sc ×2 at 0.6408 0.1651 0.5567; neighbours 7 O at 2.05–2.48 Å
Sc ×2 at 0.7367 0.7230 0.9322; neighbours 8 O at 2.09–2.66 Å
Ti ×2 at 0.0930 0.2234 0.3280; neighbours 6 O at 1.77–2.11 Å
Ti ×2 at 0.0332 0.7386 0.1257; neighbours 6 O at 1.81–2.26 Å
Ti ×2 at 0.5261 0.7394 0.1207; neighbours 6 O at 1.80–2.17 Å
Ti ×2 at 0.5737 0.2345 0.3222; neighbours 6 O at 1.84–2.05 Å
O ×2 at 0.4246 0.9483 0.9751; neighbours 2 Ti at 1.97–2.17 Å, 3 Sc at 2.16–2.66 Å
O ×2 at 0.3640 0.0520 0.7674; neighbours 2 Ti at 1.80–2.05 Å, 2 Sc at 2.27–2.62 Å
O ×2 at 0.9774 0.5504 0.2380; neighbours 2 Ti at 1.81–2.11 Å, 2 Sc at 2.26–2.44 Å
O ×2 at 0.0899 0.0892 0.1743; neighbours 2 Ti at 1.90–2.07 Å, 2 Sc at 2.09–2.35 Å
O ×2 at 0.0787 0.4268 0.4537; neighbours 1 Ti at 1.92 Å, 3 Sc at 2.15–2.38 Å
O ×2 at 0.1746 0.6028 0.6995; neighbours 2 Ti at 2.00–2.01 Å, 2 Sc at 2.17–2.21 Å
O ×2 at 0.1414 0.9003 0.3786; neighbours 1 Ti at 1.77 Å, 2 Sc at 2.05–2.19 Å
O ×2 at 0.2288 0.3778 0.9141; neighbours 2 Ti at 2.02 Å, 2 Sc at 2.05–2.09 Å
O ×2 at 0.9394 0.4537 0.0268; neighbours 2 Ti at 1.97–2.26 Å, 3 Sc at 2.14–2.60 Å
O ×2 at 0.6636 0.4506 0.4338; neighbours 1 Ti at 1.84 Å, 3 Sc at 2.15–2.48 Å
O ×2 at 0.6676 0.8699 0.6718; neighbours 2 Ti at 1.89 Å, 1 Sc at 2.08 Å
O ×2 at 0.7213 0.1174 0.8791; neighbours 2 Ti at 1.89 Å, 1 Sc at 2.10 Å
O ×2 at 0.5687 0.9456 0.4149; neighbours 1 Ti at 1.88 Å, 3 Sc at 2.12–2.43 Å
O ×2 at 0.4925 0.0835 0.1768; neighbours 2 Ti at 1.91–2.01 Å, 2 Sc at 2.13–2.44 Å
Volume 115.3 Å³ per formula unit, formation energy -39.37 eV per formula unit

---

### La6Ni20As13
Space group P-6 (No. 174), 39 atoms in the conventional cell
Cell: a = 13.247 Å, c = 3.983 Å
La ×3 at 0.5329 0.8166 0.0000; neighbours 8 As at 3.08–3.87 Å, 10 Ni at 3.11–3.26 Å, 4 La at 3.98–4.13 Å
La ×3 at 0.8155 0.2798 0.5000; neighbours 8 As at 3.02–3.78 Å, 10 Ni at 3.12–3.72 Å, 4 La at 3.98–4.17 Å
Ni ×3 at 0.8043 0.9158 0.0000; neighbours 4 As at 2.25–2.44 Å, 7 Ni at 2.50–2.84 Å, 1 La at 3.15 Å
Ni ×1 at 0.3333 0.6667 0.5000; neighbours 3 As at 2.39 Å, 6 La at 3.11 Å
Ni ×3 at 0.9389 0.0814 0.5000; neighbours 5 As at 2.41–2.73 Å, 9 Ni at 2.63–3.10 Å, 1 La at 3.72 Å
Ni ×1 at 0.6667 0.3333 0.0000; neighbours 3 As at 2.37 Å, 6 La at 3.12 Å
Ni ×3 at 0.5641 0.5877 0.0000; neighbours 4 As at 2.38–2.42 Å, 4 Ni at 2.87 Å, 4 La at 3.18–3.26 Å
Ni ×3 at 0.6905 0.7622 0.5000; neighbours 4 As at 2.40–2.44 Å, 5 Ni at 2.63–2.87 Å, 3 La at 3.22 Å
Ni ×3 at 0.9759 0.5634 0.5000; neighbours 4 As at 2.39–2.45 Å, 4 Ni at 2.82–2.88 Å, 4 La at 3.17–3.26 Å
Ni ×3 at 0.7575 0.0768 0.0000; neighbours 4 As at 2.39–2.42 Å, 5 Ni at 2.50–3.10 Å, 3 La at 3.12–3.24 Å
As ×3 at 0.4833 0.6159 0.5000; neighbours 5 Ni at 2.38–2.45 Å, 5 La at 3.10–3.78 Å
As ×3 at 0.7296 0.9625 0.5000; neighbours 7 Ni at 2.40–2.44 Å, 3 La at 3.08–3.76 Å
As ×3 at 0.8664 0.4789 0.0000; neighbours 5 Ni at 2.37–2.42 Å, 5 La at 3.10–3.78 Å
As ×3 at 0.9573 0.2308 0.0000; neighbours 7 Ni at 2.31–2.73 Å, 3 La at 3.02–3.87 Å
As ×1 at 0.0000 0.0000 0.0000; neighbours 9 Ni at 2.25–2.58 Å
Volume 605.3 Å³ per formula unit, formation energy -30.92 eV per formula unit